# Crystal structures (computed, ±0.05 eV/atom)

### LaMo8Ga40
Space group R-3 (No. 148), 147 atoms in the conventional cell
Cell: a = 13.947 Å, c = 15.333 Å
La ×3; neighbours 12 Ga at 3.09–3.57 Å, 2 Mo at 3.35 Å
Ga ×3; neighbours 12 Ga at 2.88–2.97 Å
Ga ×9; neighbours 2 Mo at 2.55 Å, 8 Ga at 2.80–2.86 Å
Ga ×18; neighbours 2 Mo at 2.64 Å, 8 Ga at 2.79–3.00 Å
Ga ×18; neighbours 2 Mo at 2.62–2.66 Å, 7 Ga at 2.79–3.00 Å
Ga ×18; neighbours 2 Mo at 2.59–2.62 Å, 6 Ga at 2.67–2.83 Å
Ga ×18; neighbours 2 Mo at 2.56 Å, 6 Ga at 2.75–2.91 Å
Ga ×18; neighbours 2 Mo at 2.63 Å, 5 Ga at 2.67–2.97 Å, 1 La at 3.09 Å
Ga ×18; neighbours 2 Mo at 2.67–2.69 Å, 6 Ga at 2.72–2.99 Å, 1 La at 3.57 Å
Mo ×6; neighbours 9 Ga at 2.56–2.63 Å, 1 La at 3.35 Å
Mo ×18; neighbours 10 Ga at 2.55–2.69 Å
Volume 861.0 Å³ per formula unit, formation energy -0.192 eV/atom
Same arrangement of atoms: PrMo8Ga40, YMo8Ga40, ScMo8Ga40

### TiO2
Space group I4_1/amd (No. 141), 12 atoms in the conventional cell
Cell: a = 3.775 Å, c = 9.479 Å
Ti ×4; neighbours 6 O at 1.93–1.97 Å
O ×8; neighbours 3 Ti at 1.93–1.97 Å
Volume 33.8 Å³ per formula unit, formation energy -3.276 eV/atom
Same arrangement of atoms: MgF2

### HgIn2Sn
Space group C2/m (No. 12), 8 atoms in the conventional cell
Cell: a = 7.262 Å, b = 5.504 Å, c = 6.133 Å, β = 124.73 °
In ×4; neighbours 3 Hg at 2.92–3.17 Å, 3 Sn at 3.02–3.18 Å, 2 In at 3.13–3.17 Å
Sn ×2; neighbours 6 In at 3.02–3.18 Å, 2 Hg at 3.15 Å
Hg ×2; neighbours 6 In at 2.92–3.17 Å, 2 Sn at 3.15 Å
Volume 100.7 Å³ per formula unit, formation energy 0.005 eV/atom


# GaAN2 (Pna2_1), A = V, Cr, Fe and Co (±1.2 kcal/mol per atom)

compound	a (Å)	b (Å)	c (Å)	volume per formula unit (Å³)	A–N distance (Å)	formation energy from the elements (kcal/mol)
GaVN2	5.616	6.505	5.131	46.9	1.98	-49
GaCrN2	5.523	6.545	5.068	45.8	1.95	-29
GaFeN2	5.543	6.421	5.174	46.0	1.96	-20
GaCoN2	5.464	6.330	5.127	44.3	1.92	3


# Coordination of Ga by N alone, 177 crystal sites

neighbours	share
4	79%
3	11%
2	3%
1	3%
6	3%
other	1%


# Crystal structures (±5 kJ/mol per atom)

### GaN
Space group P6_3mc (No. 186), 8 atoms in the conventional cell
Cell: a = 3.180 Å, c = 10.363 Å
Ga ×2 at 0.3333 0.6667 0.7838
Ga ×2 at 0.0000 0.0000 0.0342
N ×2 at 0.0000 0.0000 0.3460
N ×2 at 0.6667 0.3333 0.0959
Volume 22.7 Å³ per formula unit, formation energy −131 kJ/mol

### GaN
Space group F-43m (No. 216), 8 atoms in the conventional cell
Cell: a = 4.494 Å
Ga ×4 at 0.0000 0.0000 0.0000
N ×4 at 0.2500 0.7500 0.7500
Volume 22.7 Å³ per formula unit, formation energy −130 kJ/mol


# Polymorphs of GaPNO5 (±5 kJ/mol)

A) P2_1/m, 88.4 Å³ per formula unit, energy above the lowest 46.4 kJ/mol; a = 4.633 Å, b = 6.158 Å, c = 6.280 Å, β = 99.4 °
   Ga (0.500, 0.500, 0.500): 6 O at 1.88–2.05 Å
   P (0.923, 0.750, 0.259): 4 O at 1.50–1.60 Å
   N (0.361, 0.250, 0.109): 2 O at 1.36–1.41 Å
   O (0.253, 0.750, 0.351): 1 P at 1.55 Å, 2 Ga at 2.05 Å
   O (0.777, 0.545, 0.317): 1 P at 1.50 Å, 1 Ga at 1.88 Å
   O (0.928, 0.750, 0.004): 1 N at 1.41 Å, 1 P at 1.60 Å
   O (0.326, 0.250, 0.319): 1 N at 1.36 Å, 2 Ga at 2.00 Å
B) P2_1/m, 115.5 Å³ per formula unit, energy above the lowest 0.0 kJ/mol; a = 4.533 Å, b = 6.359 Å, c = 8.182 Å, β = 101.6 °
   Ga (0.000, 0.500, 0.000): 6 O at 1.92–2.09 Å
   P (0.368, 0.750, 0.900): 4 O at 1.52–1.61 Å
   N (0.853, 0.250, 0.556): 1 O at 1.15 Å
   O (0.711, 0.750, 0.913): 1 P at 1.54 Å, 2 Ga at 2.09 Å
   O (0.224, 0.545, 0.827): 1 P at 1.52 Å, 1 Ga at 1.92 Å
   O (0.395, 0.750, 0.512): 1 N at 1.15 Å
   O (0.739, 0.250, 0.924): 1 P at 1.61 Å, 2 Ga at 2.00 Å


# Crystal structures (±5 kJ/mol per atom)

### GaN
Space group P1 (No. 1), 100 atoms in the conventional cell
Cell: a = 10.717 Å, b = 11.366 Å, c = 11.572 Å, α = 89.39 °, β = 84.75 °, γ = 89.19 °
Ga: neighbours 1 to 4 N at 1.85–2.29 Å, 0 to 2 Ga at 2.37–2.48 Å
N: neighbours 0 to 2 N at 1.10–1.54 Å, 0 to 5 Ga at 1.85–2.29 Å
Volume 28.1 Å³ per formula unit, formation energy 35 kJ/mol

### TaNiB
Space group Cmcm (No. 63), 12 atoms in the conventional cell
Cell: a = 3.259 Å, b = 13.262 Å, c = 3.056 Å
Ta ×4 at 0.0000 0.0983 0.2500; neighbours 6 B at 2.38–2.41 Å, 5 Ni at 2.62–2.64 Å, 6 Ta at 3.02–3.26 Å
Ni ×4 at 0.0000 0.2957 0.2500; neighbours 1 B at 2.24 Å, 6 Ni at 2.54–3.06 Å, 5 Ta at 2.62–2.64 Å
B ×4 at 0.0000 0.4646 0.2500; neighbours 2 B at 1.79 Å, 1 Ni at 2.24 Å, 6 Ta at 2.38–2.41 Å
Volume 33.0 Å³ per formula unit, formation energy -191 kJ/mol

### Ca3Cr2Si4O14
Space group C2/c (No. 15), 92 atoms in the conventional cell
Cell: a = 16.883 Å, b = 7.544 Å, c = 9.968 Å, β = 124.13 °
Ca ×8 at 0.7025 0.5303 0.4639; neighbours 8 O at 2.19–2.84 Å
Ca ×4 at 0.5000 0.1669 0.7500; neighbours 8 O at 2.35–3.04 Å
Cr ×4 at 0.5000 0.7052 0.7500; neighbours 6 O at 1.89–2.07 Å
Cr ×4 at 0.5000 0.5000 0.0000; neighbours 6 O at 1.89–2.05 Å
Si ×8 at 0.3284 0.7935 0.3515; neighbours 4 O at 1.59–1.66 Å
Si ×8 at 0.8721 0.3353 0.8473; neighbours 4 O at 1.59–1.67 Å
O ×8 at 0.5862 0.6951 0.5053; neighbours 1 Si at 1.62 Å, 1 Cr at 2.05 Å, 2 Ca at 2.35–2.54 Å
O ×8 at 0.4285 0.4715 0.2723; neighbours 2 Cr at 1.89 Å, 2 Ca at 2.19–3.04 Å
O ×8 at 0.5573 0.0932 0.1980; neighbours 1 Si at 1.59 Å, 1 Cr at 2.02 Å, 1 Ca at 2.37 Å
O ×8 at 0.5912 0.3264 0.4991; neighbours 1 Si at 1.62 Å, 2 Cr at 2.03–2.07 Å, 1 Ca at 2.60 Å
O ×8 at 0.2722 0.2239 0.1733; neighbours 2 Si at 1.66 Å, 2 Ca at 2.58–2.84 Å
O ×8 at 0.6644 0.0007 0.5882; neighbours 2 Si at 1.64–1.67 Å, 1 Ca at 2.59 Å
O ×8 at 0.1805 0.2886 0.3158; neighbours 1 Si at 1.59 Å, 3 Ca at 2.35–2.76 Å
Volume 262.7 Å³ per formula unit, formation energy -6936 kJ/mol

### BaPrDyTiO6
Space group P1 (No. 1), 10 atoms in the conventional cell
Cell: a = 5.738 Å, b = 5.761 Å, c = 5.777 Å, α = 90.43 °, β = 119.28 °, γ = 119.12 °
Ba ×1 at 0.5045 0.7566 0.2534; neighbours 12 O at 2.59–3.27 Å
Pr ×1 at 0.4999 0.2728 0.7271; neighbours 9 O at 2.39–3.35 Å
Dy ×1 at 0.9999 0.0057 0.9991; neighbours 6 O at 2.20–2.28 Å
Ti ×1 at 0.0014 0.5055 0.5026; neighbours 6 O at 1.92–2.04 Å
O ×1 at 0.0375 0.2209 0.6930; neighbours 1 Ti at 2.02 Å, 1 Dy at 2.20 Å, 2 Pr at 2.43–3.34 Å, 2 Ba at 2.70–3.24 Å
O ×1 at 0.0509 0.8114 0.3493; neighbours 1 Ti at 1.94 Å, 1 Dy at 2.28 Å, 1 Pr at 2.49 Å, 2 Ba at 2.75–3.06 Å
O ×1 at 0.8947 0.2770 0.1536; neighbours 1 Ti at 2.04 Å, 1 Dy at 2.24 Å, 1 Pr at 2.39 Å, 2 Ba at 2.97–3.01 Å
O ×1 at 0.0113 0.6836 0.7932; neighbours 1 Ti at 1.92 Å, 1 Dy at 2.24 Å, 1 Pr at 2.55 Å, 2 Ba at 2.59–3.27 Å
O ×1 at 0.5278 0.2845 0.3199; neighbours 1 Ti at 1.98 Å, 1 Dy at 2.22 Å, 2 Pr at 2.43–3.35 Å, 2 Ba at 2.81–2.99 Å
O ×1 at 0.4721 0.6820 0.7088; neighbours 1 Ti at 1.98 Å, 1 Dy at 2.23 Å, 2 Pr at 2.44–3.33 Å, 2 Ba at 2.75–3.07 Å
Volume 137.8 Å³ per formula unit, formation energy -3443 kJ/mol


# Lowest-energy products of mixtures of solids, 0 K

GaN + Hf -> Ga + HfN
Formation energies (kcal/mol): GaN -31.5; Hf 0.0; Ga 0.0; HfN -85.2.
ΔE = 1×(0.0) + 1×(-85.2) − 1×(-31.5) − 1×(0.0) ≈ -54 ± 6 kcal/mol

WBr6 + AlBr3: no products of lower energy found

PbO + Os: no products of lower energy found

NaCl + Y: no products of lower energy found

Tm2Se3 + PdSe2: no products of lower energy found

VCl5 + AuCl3: no products of lower energy found

Np2S5 + 5 Ca -> 2 Np + 5 CaS
Formation energies (kcal/mol): Np2S5 -251.8; Ca 0.0; Np 0.0; CaS -113.6.
ΔE = 2×(0.0) + 5×(-113.6) − 1×(-251.8) − 5×(0.0) ≈ -316 ± 20 kcal/mol

Dy2S3 + ReS2: no products of lower energy found

AsBr3 + HgBr2: no products of lower energy found

ZrI4 + FeI2: no products of lower energy found


# Reaction energies between solids at 0 K

4 GaN + 3 HfF4 -> 4 GaF3 + Hf3N4   619 ± 80 kJ/mol
3 Rb2Te + 2 NdCl3 -> 6 RbCl + Nd2Te3   -354 ± 50 kJ/mol
Cd3N2 + Al2Se3 -> 3 CdSe + 2 AlN   -785 ± 30 kJ/mol
3 MgBr2 + 2 YF3 -> 3 MgF2 + 2 YBr3   -46 ± 12 kJ/mol
3 SrTe + 2 AlBr3 -> 3 SrBr2 + Al2Te3   -238 ± 40 kJ/mol
2 Lu2Te3 + 3 HfO2 -> 2 Lu2O3 + 3 HfTe2   194 ± 60 kJ/mol
Ag3N + GdBr3 -> 3 AgBr + GdN   -127 ± 30 kJ/mol
4 CsCl + HfBr4 -> 4 CsBr + HfCl4   -119 ± 9 kJ/mol
3 CsI + AlBr3 -> 3 CsBr + AlI3   39 ± 7 kJ/mol
3 CdF2 + Al2O3 -> 3 CdO + 2 AlF3   1 ± 20 kJ/mol


# Polymorphs of GaN (±7 meV/atom)

a) P1, 29.4 Å³ per formula unit, relative energy 843 meV/atom
   Ga: 0 to 4 N at 1.84–2.39 Å, 0 to 3 Ga at 2.44–2.49 Å
   N: 0 to 2 N at 1.10–1.56 Å, 0 to 4 Ga at 1.84–2.39 Å

b) P1, 28.6 Å³ per formula unit, relative energy 801 meV/atom
   Ga: 0 to 4 N at 1.86–2.37 Å, 0 to 2 Ga at 2.40–2.48 Å
   N: 0 to 2 N at 1.10–1.48 Å, 0 to 5 Ga at 1.86–2.37 Å

c) P6_3mc, 22.7 Å³ per formula unit, relative energy 0 meV/atom
   Ga: 4 N at 1.94 Å
   N: 4 Ga at 1.94 Å


# Lowest-energy products of mixtures of solids, 0 K

6 GaN + 7 Er → ErGa6 + 6 ErN   -411 ± 40 kcal/mol
Li2Se + Cs: no products of lower energy found
2 TmI3 + Mn → MnI2 + 2 TmI2   -12 ± 4 kcal/mol